# Polymorphs of Os2C3 (calculated, ±0.8 kcal/mol)

a) P-4c2, 48.9 Å³ per formula unit, relative energy 21.2 kcal/mol; a = 4.973 Å, c = 7.908 Å
   Os (0.000, 0.500, 0.395): 6 C at 2.03–2.17 Å, 4 Os at 2.62–2.74 Å
   Os (0.500, 0.500, 0.500): 8 C at 2.14–2.31 Å, 4 Os at 2.62 Å
   Os (0.000, 0.000, 0.250): 6 C at 2.06–2.32 Å, 4 Os at 2.74 Å
   C (0.731, 0.161, 0.420): 4 Os at 2.03–2.16 Å
   C (0.671, 0.671, 0.250): 5 Os at 2.17–2.32 Å

b) Pbcn, 49.5 Å³ per formula unit, relative energy 0.0 kcal/mol; a = 10.701 Å, b = 7.241 Å, c = 5.112 Å
   Os (0.234, 0.313, 0.117): 5 C at 1.93–2.13 Å, 5 Os at 2.73–3.59 Å
   Os (0.500, 0.429, 0.250): 6 C at 2.05–2.20 Å, 6 Os at 2.75–3.59 Å
   Os (0.500, 0.069, 0.750): 8 C at 2.13–2.38 Å, 4 Os at 2.73 Å
   C (0.411, 0.180, 0.087): 1 C at 1.53 Å, 4 Os at 2.13–2.21 Å
   C (0.910, 0.154, 0.416): 4 Os at 1.93–2.38 Å
   C (0.821, 0.568, 0.241): 1 C at 1.53 Å, 4 Os at 2.07–2.16 Å

---

# Polymorphs of OsC4O4 (±6 kJ/mol)

A) P2_1/c, 155.0 Å³ per formula unit, energy above the lowest 118.5 kJ/mol; a = 11.367 Å, b = 9.017 Å, c = 18.273 Å, β = 96.8 °
   Os: 3 to 4 C at 1.83–1.95 Å, 0 to 1 O at 2.32–2.34 Å
   C: 1 O at 1.13–1.15 Å, 0 to 1 Os at 1.83–1.95 Å
   O: 1 C at 1.13–1.15 Å, 0 to 1 Os at 2.32–2.34 Å

B) P-1, 138.7 Å³ per formula unit, energy above the lowest 13.5 kJ/mol; a = 9.315 Å, b = 9.340 Å, c = 13.857 Å, α = 78.9 °, β = 87.2 °, γ = 69.8 °
   Os: 4 C at 1.91–1.96 Å, 2 Os at 2.99 Å
   C: 1 O at 1.14 Å, 1 Os at 1.91–1.96 Å
   O: 1 C at 1.14 Å

C) P2_1/c, 135.5 Å³ per formula unit, energy above the lowest 0.0 kJ/mol; a = 7.927 Å, b = 14.555 Å, c = 15.073 Å, β = 110.8 °
   Os: 4 C at 1.91–1.96 Å, 2 Os at 2.88 Å
   C: 1 O at 1.14 Å, 1 Os at 1.91–1.96 Å
   O: 1 C at 1.14 Å

---

# Polymorphs of CaOsO3 (±3 kJ/mol)

A) Pnma, 57.0 Å³ per formula unit, relative energy 0.0 kJ/mol; a = 5.572 Å, b = 7.667 Å, c = 5.340 Å
   Ca (0.941, 0.250, 0.516): 8 O at 2.28–2.68 Å
   Os (0.500, 0.000, 0.500): 6 O at 2.00 Å
   O (0.701, 0.050, 0.804): 2 Os at 2.01 Å, 3 Ca at 2.32–2.68 Å
   O (0.031, 0.250, 0.099): 2 Os at 2.00 Å, 2 Ca at 2.28–2.37 Å
B) Pm-3m, 59.5 Å³ per formula unit, relative energy 82.4 kJ/mol; a = 3.904 Å
   Ca (0.500, 0.500, 0.500): 12 O at 2.76 Å
   Os (0.000, 0.000, 0.000): 6 O at 1.95 Å
   O (0.000, 0.000, 0.500): 2 Os at 1.95 Å, 4 Ca at 2.76 Å

---

# Polymorphs of CaOsN2 (±7 meV/atom)

a) R-3m, 45.8 Å³ per formula unit, relative energy 0 meV/atom
   Ca: 6 N at 2.40 Å
   Os: 6 N at 2.12 Å
   N: 3 Os at 2.12 Å, 3 Ca at 2.40 Å

b) P2_1/c, 53.6 Å³ per formula unit, relative energy 125 meV/atom
   Ca: 6 to 7 N at 2.32–3.16 Å
   Os: 4 N at 1.87–2.09 Å, 0 to 1 Os at 2.70 Å
   N: 2 Os at 1.87–2.09 Å, 3 to 4 Ca at 2.32–3.16 Å

---

# Polymorphs of CeOs2 (±0.5 kcal/mol)

1) Fd-3m, 54.4 Å³ per formula unit, energy above the lowest 0.8 kcal/mol; a = 7.579 Å; origin choice 2
   Ce (0.625, 0.625, 0.625): 12 Os at 3.14 Å, 4 Ce at 3.28 Å
   Os (0.750, 0.000, 0.750): 6 Os at 2.68 Å, 6 Ce at 3.14 Å
2) P6_3/mmc, 54.3 Å³ per formula unit, energy above the lowest 0.0 kcal/mol; a = 5.306 Å, c = 8.913 Å
   Ce (0.333, 0.667, 0.432): 12 Os at 3.11–3.21 Å, 4 Ce at 3.24–3.30 Å
   Os (0.000, 0.000, 0.500): 6 Os at 2.72 Å, 6 Ce at 3.12 Å
   Os (0.830, 0.170, 0.250): 6 Os at 2.60–2.72 Å, 6 Ce at 3.11–3.21 Å

---

# CeOs4M12 (Im-3), M = P, As and Sb (±1.2 kcal/mol per atom)

compound   a (Å)  shortest distance from M (Å)  energy of formation (kcal/mol)
CeOs4P12   8.059  2.30                          -265
CeOs4As12  8.507  2.44                          -172
CeOs4Sb12  9.276  2.62                          -104

---

# Polymorphs of OsClF8 (±6 kJ/mol)

1) P2/c, 143.5 Å³ per formula unit, relative energy 0.0 kJ/mol; a = 6.829 Å, b = 5.613 Å, c = 9.750 Å, β = 129.8 °
   Os: 6 F at 1.86–1.90 Å
   Cl: 2 F at 1.56 Å
   F: 0 to 1 Cl at 1.56 Å, 0 to 1 Os at 1.86–1.90 Å

2) P1, 158.6 Å³ per formula unit, relative energy 93.1 kJ/mol; a = 4.760 Å, b = 4.943 Å, c = 6.760 Å, α = 90.4 °, β = 90.4 °, γ = 94.4 °
   Os: 6 F at 1.82–1.85 Å
   Cl: 2 F at 1.71 Å
   F: 0 to 1 Os at 1.82–1.85 Å, 0 to 1 Cl at 1.71 Å

---

# Bond lengths by coordination number

| bond | neighbours | average length, median (Å) | average length, middle 80% (Å) | crystals | example |
| --- | --- | --- | --- | --- | --- |
| Os–Cl | 6 | 2.33 | 2.27–2.34 | 9 | OsCl4 |

---

# Lowest-energy products of mixtures of solids, 0 K

OsCl4 + 2 Sn = Os + 2 SnCl2
Formation energies (eV): OsCl4 -2.49; Sn 0.00; Os 0.00; SnCl2 -3.46.
ΔE = 1×(0.00) + 2×(-3.46) − 1×(-2.49) − 2×(0.00) = -4.43 ± 0.14 eV

TbF3 + 4 Al = AlF3 + TbAl3
Formation energies (eV): TbF3 -17.60; Al 0.00; AlF3 -15.70; TbAl3 -1.93.
ΔE = 1×(-15.70) + 1×(-1.93) − 1×(-17.60) − 4×(0.00) = -0.03 ± 0.16 eV

EuBr3 + AgBr: no products of lower energy found

PbSe + BaSe: no products of lower energy found

FeCl3 + Y = Fe + YCl3
Formation energies (eV): FeCl3 -4.24; Y 0.00; Fe 0.00; YCl3 -10.55.
ΔE = 1×(0.00) + 1×(-10.55) − 1×(-4.24) − 1×(0.00) = -6.31 ± 0.1 eV

Hg2Cl2 + 8 Ag = 2 AgCl + 2 Ag3Hg
Formation energies (eV): Hg2Cl2 -2.727; Ag 0.000; AgCl -1.321; Ag3Hg -0.184.
ΔE = 2×(-1.321) + 2×(-0.184) − 1×(-2.727) − 8×(0.000) ≈ -0.28 ± 0.2 eV

MnF4 + ThF4: no products of lower energy found

2 CuS + Fe = Cu + CuFeS2
Formation energies (eV): CuS -0.562; Fe 0.000; Cu 0.000; CuFeS2 -1.878.
ΔE = 1×(0.000) + 1×(-1.878) − 2×(-0.562) − 1×(0.000) ≈ -0.75 ± 0.17 eV

---

3 OsCl4 + 4 Tb ⟶ 3 Os + 4 TbCl3   -795 ± 9 kcal/mol
Nd2O3 + Bi2O3: no products of lower energy found
As2S3 + 3 Pt ⟶ PtAs2 + PtS + PtS2   -64 ± 6 kcal/mol
MoTe2 + 3 Pt ⟶ MoPt2 + PtTe2   -30 ± 5 kcal/mol
Gd2O3 + Ba: no products of lower energy found
CeSe2 + IrSe2: no products of lower energy found
Ac2O3 + 2 Dy ⟶ 2 Ac + Dy2O3   -25 ± 3 kcal/mol
4 FeF2 + CF4 ⟶ C + 4 FeF3   -40 ± 8 kcal/mol